Lowest-energy products of mixtures of solids, 0 K (computed, from a machine-learned potential)

9 SbCl5 + 15 Eu → 4 Sb + 15 EuCl2 + 5 SbCl3   -2418 ± 18 kcal/mol
SrTe + Ce2Te3: no products of lower energy found